## Relaxed crystal structures (computed, ±0.05 eV/atom)

### CaGa6Te10
Space group C2 (No. 5), 68 atoms in the conventional cell
Cell: a = 14.502 Å, b = 14.388 Å, c = 10.162 Å, β = 90.19 °
Ca ×4 at 0.8687 0.8721 0.7470; neighbours 6 Te at 3.17–3.26 Å, 2 Ga at 3.55–3.69 Å
Ga ×4 at 0.9532 0.0462 0.1701; neighbours 4 Te at 2.59–2.64 Å, 1 Ca at 3.69 Å
Ga ×4 at 0.7177 0.8960 0.1609; neighbours 4 Te at 2.57–2.68 Å
Ga ×4 at 0.7930 0.1103 0.8770; neighbours 4 Te at 2.61–2.67 Å
Ga ×4 at 0.7545 0.1592 0.2535; neighbours 4 Te at 2.59–2.67 Å, 1 Ca at 3.55 Å
Ga ×4 at 0.5407 0.0322 0.3344; neighbours 4 Te at 2.56–2.70 Å
Ga ×4 at 0.6451 0.2264 0.5748; neighbours 4 Te at 2.61–2.66 Å
Te ×4 at 0.7148 0.7822 0.5643; neighbours 2 Ga at 2.60 Å, 1 Ca at 3.17 Å
Te ×4 at 0.6203 0.6979 0.9310; neighbours 3 Ga at 2.64–2.67 Å
Te ×4 at 0.8185 0.9948 0.3288; neighbours 3 Ga at 2.64 Å
Te ×4 at 0.9069 0.0849 0.6801; neighbours 2 Ga at 2.59–2.62 Å, 1 Ca at 3.18 Å
Te ×4 at 0.7041 0.9550 0.9167; neighbours 2 Ga at 2.61–2.63 Å, 1 Ca at 3.18 Å
Te ×4 at 0.5571 0.8642 0.2560; neighbours 2 Ga at 2.56 Å
Te ×4 at 0.6289 0.0460 0.5679; neighbours 3 Ga at 2.61–2.70 Å
Te ×4 at 0.6719 0.2467 0.8309; neighbours 3 Ga at 2.65–2.68 Å
Te ×4 at 0.5872 0.1593 0.1631; neighbours 2 Ga at 2.59–2.62 Å, 1 Ca at 3.26 Å
Te ×2 at 0.5000 0.3265 0.5000; neighbours 2 Ga at 2.66 Å, 2 Ca at 3.22 Å
Te ×2 at 0.5000 0.4170 0.0000; neighbours 2 Ga at 2.63 Å, 2 Ca at 3.26 Å
Volume 530.1 Å³ per formula unit, formation energy -0.585 eV/atom

---

### TmFe4Si2
Space group P4_2/mnm (No. 136), 14 atoms in the conventional cell
Cell: a = 7.045 Å, c = 3.778 Å
Tm ×2 at 0.5000 0.5000 0.5000; neighbours 6 Si at 2.82–2.87 Å, 12 Fe at 3.08–3.17 Å, 2 Tm at 3.78 Å
Fe ×8 at 0.6502 0.9100 0.5000; neighbours 3 Si at 2.36–2.37 Å, 6 Fe at 2.47–2.59 Å, 3 Tm at 3.08–3.17 Å
Si ×4 at 0.7830 0.2170 0.5000; neighbours 6 Fe at 2.36–2.37 Å, 3 Tm at 2.82–2.87 Å
Volume 93.8 Å³ per formula unit, formation energy -0.405 eV/atom
Same arrangement of atoms: BaPt2Cd4, TmCo4Ge2, YNi4P2, DyFe4Si2

---

### Mo6H20Cl14O9
Space group C2/c (No. 15), 196 atoms in the conventional cell
Cell: a = 17.157 Å, b = 9.095 Å, c = 18.396 Å, β = 97.56 °
Mo ×8 at 0.2425 0.3418 0.9103; neighbours 5 Cl at 2.44–2.47 Å, 4 Mo at 2.59 Å
Mo ×8 at 0.2448 0.0693 0.9542; neighbours 5 Cl at 2.43–2.47 Å, 4 Mo at 2.60 Å
Mo ×8 at 0.1427 0.2528 0.9953; neighbours 5 Cl at 2.46 Å, 4 Mo at 2.59 Å
H ×8 at 0.0638 0.6060 0.7795; neighbours 1 O at 0.98 Å
H ×8 at 0.1451 0.6815 0.8025; neighbours 1 O at 0.97 Å
H ×8 at 0.4828 0.3361 0.5914; neighbours 1 O at 0.98 Å
H ×8 at 0.4444 0.3039 0.6683; neighbours 1 O at 1.04 Å
H ×8 at 0.0200 0.9284 0.6671; neighbours 1 O at 1.04 Å
H ×8 at 0.0714 0.2914 0.6173; neighbours 1 O at 0.97 Å
H ×8 at 0.1460 0.3231 0.6712; neighbours 1 O at 0.97 Å
H ×8 at 0.4702 0.8988 0.7791; neighbours 1 O at 0.98 Å
H ×8 at 0.0874 0.1092 0.6976; neighbours 1 O at 0.98 Å
H ×8 at 0.3645 0.4672 0.7829; neighbours 1 O at 0.97 Å
Cl ×8 at 0.1457 0.5092 0.9534; neighbours 3 Mo at 2.46 Å
Cl ×8 at 0.1357 0.1700 0.8672; neighbours 3 Mo at 2.46 Å
Cl ×8 at 0.3500 0.5049 0.9629; neighbours 3 Mo at 2.46 Å
Cl ×8 at 0.3404 0.1637 0.8760; neighbours 3 Mo at 2.47 Å
Cl ×8 at 0.4989 0.7597 0.9919; neighbours 1 Mo at 2.46 Å
Cl ×8 at 0.2332 0.4613 0.7905; neighbours 1 Mo at 2.44 Å
Cl ×8 at 0.2409 0.8309 0.8946; neighbours 1 Mo at 2.43 Å
O ×8 at 0.0902 0.7013 0.7862; neighbours 2 H at 0.97 Å
O ×8 at 0.0292 0.8807 0.8627; neighbours 3 H at 0.98–1.04 Å
O ×8 at 0.4086 0.7937 0.8309; neighbours 2 H at 0.97 Å
O ×4 at 0.0000 0.4620 0.7500; neighbours 2 H at 0.98 Å
O ×8 at 0.4176 0.5060 0.7885; neighbours 2 H at 0.97 Å
Volume 711.4 Å³ per formula unit, formation energy -1.088 eV/atom

---

### MgGdIn
Space group P-62m (No. 189), 9 atoms in the conventional cell
Cell: a = 7.529 Å, c = 4.648 Å
Gd ×3 at 0.0000 0.4320 0.0000; neighbours 5 In at 3.22–3.25 Å, 6 Mg at 3.38–3.66 Å, 6 Gd at 3.87–4.65 Å
Mg ×3 at 0.0000 0.7576 0.5000; neighbours 4 In at 2.91–2.96 Å, 2 Mg at 3.16 Å, 6 Gd at 3.38–3.66 Å
In ×2 at 0.3333 0.6667 0.5000; neighbours 3 Mg at 2.91 Å, 6 Gd at 3.22 Å
In ×1 at 0.0000 0.0000 0.0000; neighbours 6 Mg at 2.96 Å, 3 Gd at 3.25 Å
Volume 76.1 Å³ per formula unit, formation energy -0.490 eV/atom
Same arrangement of atoms: TmMnGe, YAgSi, MgYTl, WNiP

---

### MgNi2Sb4O12
Space group Cm (No. 8), 38 atoms in the conventional cell
Cell: a = 7.970 Å, b = 6.499 Å, c = 9.563 Å, β = 96.94 °
Mg ×2 at 0.7182 0.0000 0.6541; neighbours 4 O at 1.92–1.98 Å
Ni ×2 at 0.9658 0.0000 0.0136; neighbours 4 O at 1.94–2.05 Å
Ni ×2 at 0.4266 0.0000 0.4884; neighbours 5 O at 1.96–2.07 Å
Sb ×2 at 0.5270 0.0000 0.1870; neighbours 5 O at 1.92–1.97 Å
Sb ×2 at 0.0631 0.0000 0.6554; neighbours 6 O at 1.92–2.08 Å
Sb ×2 at 0.4857 0.0000 0.8653; neighbours 3 O at 1.91–2.04 Å
Sb ×2 at 0.9816 0.0000 0.3309; neighbours 6 O at 1.88–2.04 Å
O ×4 at 0.4716 0.1906 0.3312; neighbours 2 Sb at 1.94–2.01 Å, 1 Ni at 2.01 Å
O ×4 at 0.5397 0.2006 0.6397; neighbours 1 Mg at 1.92 Å, 1 Sb at 1.96 Å, 1 Ni at 2.07 Å
O ×2 at 0.9072 0.0000 0.7991; neighbours 1 Mg at 1.92 Å, 1 Sb at 1.96 Å, 1 Ni at 2.05 Å
O ×2 at 0.2492 0.0000 0.8032; neighbours 2 Sb at 1.91 Å
O ×2 at 0.1208 0.0000 0.1862; neighbours 1 Sb at 1.88 Å, 1 Ni at 1.94 Å
O ×4 at 0.4595 0.8092 0.0305; neighbours 2 Sb at 1.97–2.04 Å, 1 Ni at 2.02 Å
O ×2 at 0.8591 0.0000 0.4974; neighbours 2 Sb at 1.97–2.08 Å, 1 Mg at 1.98 Å
O ×2 at 0.1806 0.0000 0.4847; neighbours 1 Ni at 1.96 Å, 2 Sb at 1.98–2.03 Å
O ×2 at 0.7684 0.0000 0.1890; neighbours 2 Sb at 1.92–2.04 Å
Volume 245.9 Å³ per formula unit, formation energy -1.514 eV/atom

---

### ZrCu2Zn
Space group Fm-3m (No. 225), 16 atoms in the conventional cell
Cell: a = 6.172 Å
Zr ×4 at 0.0000 0.5000 0.5000; neighbours 8 Cu at 2.67 Å, 6 Zn at 3.09 Å, 12 Zr at 4.36 Å
Zn ×4 at 0.0000 0.5000 0.0000; neighbours 8 Cu at 2.67 Å, 6 Zr at 3.09 Å
Cu ×8 at 0.7500 0.2500 0.7500; neighbours 4 Zr at 2.67 Å, 4 Zn at 2.67 Å, 6 Cu at 3.09 Å
Volume 58.8 Å³ per formula unit, formation energy -0.230 eV/atom
Same arrangement of atoms: ErPaTc2, GdThRu2, YbTmRh2

---

## Relaxed crystal structures (±5 kJ/mol per atom)

BaNi2La3O8
Space group Amm2 (No. 38), 28 atoms in the conventional cell
Cell: a = 5.437 Å, b = 5.396 Å, c = 12.792 Å
Ba ×2; neighbours 9 O at 2.54–2.74 Å
La ×2; neighbours 9 O at 2.36–2.76 Å
La ×2; neighbours 9 O at 2.40–2.75 Å
La ×2; neighbours 9 O at 2.42–2.78 Å
Ni ×2; neighbours 6 O at 1.97–2.20 Å
Ni ×2; neighbours 6 O at 1.86–2.34 Å
O ×2; neighbours 1 Ni at 2.34 Å, 5 La at 2.36–2.78 Å
O ×2; neighbours 1 Ni at 2.06 Å, 1 Ba at 2.54 Å, 4 La at 2.71–2.73 Å
O ×2; neighbours 1 Ni at 2.20 Å, 3 La at 2.42–2.76 Å, 2 Ba at 2.73 Å
O ×2; neighbours 1 Ni at 2.17 Å, 3 La at 2.40–2.74 Å, 2 Ba at 2.74 Å
O ×8; neighbours 2 Ni at 1.86–1.97 Å, 3 La at 2.53–2.60 Å, 1 Ba at 2.74 Å
Volume 187.6 Å³ per formula unit, formation energy -3817 kJ/mol

---

TlSrVO4
Space group P2_12_12_1 (No. 19), 28 atoms in the conventional cell
Cell: a = 5.826 Å, b = 7.533 Å, c = 9.959 Å
Sr ×4; neighbours 8 O at 2.55–2.76 Å
Tl ×4; neighbours 6 O at 2.52–3.06 Å
V ×4; neighbours 4 O at 1.71–1.73 Å
O ×4; neighbours 1 V at 1.73 Å, 2 Sr at 2.58–2.63 Å, 2 Tl at 2.84–2.95 Å
O ×4; neighbours 1 V at 1.72 Å, 2 Sr at 2.61 Å, 2 Tl at 2.79–3.06 Å
O ×4; neighbours 1 V at 1.71 Å, 2 Sr at 2.55–2.65 Å, 1 Tl at 2.93 Å
O ×4; neighbours 1 V at 1.71 Å, 1 Tl at 2.52 Å, 2 Sr at 2.74–2.76 Å
Volume 109.3 Å³ per formula unit, formation energy -1687 kJ/mol

---

PrCr4Al8
Space group I4/mmm (No. 139), 26 atoms in the conventional cell
Cell: a = 9.012 Å, c = 5.077 Å
Pr ×2; neighbours 12 Al at 3.08–3.25 Å, 8 Cr at 3.43 Å
Al ×8; neighbours 4 Cr at 2.71 Å, 5 Al at 2.75–2.86 Å, 1 Pr at 3.08 Å
Al ×8; neighbours 4 Cr at 2.60 Å, 6 Al at 2.75–2.87 Å, 2 Pr at 3.25 Å
Cr ×8; neighbours 2 Cr at 2.54 Å, 8 Al at 2.60–2.71 Å, 2 Pr at 3.43 Å
Volume 206.2 Å³ per formula unit, formation energy -271 kJ/mol
Same arrangement of atoms: HoFe4Al8, CaFe4Al8, PrMn4Al8, ScFe4Al8